## Crystal structures (computed, machine-learned potential, ±0.03 eV per atom)

### V2NI3O13
Space group Cc (No. 9), 76 atoms in the conventional cell
Cell: a = 15.984 Å, b = 10.523 Å, c = 7.676 Å, β = 118.43 °
V ×4 at 0.1106 0.7360 0.0870; neighbours 6 O at 1.60–2.27 Å
V ×4 at 0.3705 0.7658 0.3218; neighbours 6 O at 1.61–2.35 Å
I ×4 at 0.7605 0.4871 0.4537; neighbours 4 O at 1.80–2.21 Å
I ×4 at 0.7436 0.0179 0.4463; neighbours 4 O at 1.79–2.19 Å
I ×4 at 0.0022 0.9832 0.7441; neighbours 4 O at 1.79–2.38 Å
N ×4 at 0.5002 0.8697 0.9679
O ×4 at 0.7627 0.5618 0.2360; neighbours 2 I at 1.86–2.21 Å
O ×4 at 0.7387 0.9428 0.2212; neighbours 2 I at 1.87–2.19 Å
O ×4 at 0.7517 0.2551 0.1703; neighbours 2 V at 1.69–2.04 Å
O ×4 at 0.0013 0.9227 0.5257; neighbours 2 I at 1.79–2.38 Å
O ×4 at 0.1023 0.8826 0.9168; neighbours 1 I at 1.85 Å, 1 V at 1.98 Å
O ×4 at 0.3991 0.6128 0.2159; neighbours 1 I at 1.86 Å, 1 V at 1.95 Å
O ×4 at 0.0986 0.6243 0.9346; neighbours 1 V at 1.60 Å
O ×4 at 0.4000 0.8751 0.2143; neighbours 1 V at 1.61 Å
O ×4 at 0.9994 0.7637 0.0519; neighbours 2 V at 1.69–2.00 Å
O ×4 at 0.8555 0.3735 0.5177; neighbours 1 I at 1.81 Å, 1 V at 1.99 Å
O ×4 at 0.6498 0.1336 0.3290; neighbours 1 I at 1.80 Å, 1 V at 1.97 Å
O ×4 at 0.6564 0.3894 0.3225; neighbours 1 I at 1.80 Å, 1 V at 2.27 Å
O ×4 at 0.8469 0.1152 0.5196; neighbours 1 I at 1.79 Å, 1 V at 2.35 Å
Volume 283.9 Å³ per formula unit, formation energy -12.57 eV per formula unit

---

### RbN3I4
Space group P1 (No. 1), 8 atoms in the conventional cell
Cell: a = 4.443 Å, b = 6.827 Å, c = 9.508 Å, α = 97.61 °, β = 100.33 °, γ = 107.92 °
Rb ×1 at 0.2945 0.6305 0.1486; neighbours 5 N at 2.85–3.72 Å
I ×1 at 0.5201 0.3953 0.8412; neighbours 1 N at 2.11 Å
I ×1 at 0.8109 0.9289 0.8886; neighbours 2 N at 1.98–2.02 Å
I ×1 at 0.0865 0.6451 0.5650; neighbours 1 N at 1.97 Å
I ×1 at 0.9483 0.1356 0.2556; neighbours 1 N at 2.10 Å
N ×1 at 0.8592 0.6227 0.3626; neighbours 1 I at 1.97 Å, 2 Rb at 2.95–3.04 Å
N ×1 at 0.0756 0.9684 0.0877; neighbours 2 I at 1.98–2.10 Å, 2 Rb at 2.85–3.72 Å
N ×1 at 0.4050 0.6736 0.8508; neighbours 2 I at 2.02–2.11 Å, 1 Rb at 3.00 Å
Volume 264.5 Å³ per formula unit, formation energy 7.49 eV per formula unit

* * *

## Crystal structures (±0.7 kcal/mol per atom)

RuN6I2
Space group Cm (No. 8), 18 atoms in the conventional cell
Cell: a = 8.019 Å, b = 12.242 Å, c = 4.448 Å, β = 113.99 °
Ru ×2 at 0.4429 0.5000 0.0109; neighbours 4 N at 1.79–2.08 Å
I ×4 at 0.1766 0.7533 0.9977; neighbours 1 N at 2.03 Å
N ×2 at 0.6705 0.5000 0.4270; neighbours 1 N at 1.10 Å, 1 Ru at 2.00 Å
N ×2 at 0.7983 0.5000 0.6512; neighbours 1 N at 1.10 Å
N ×4 at 0.9766 0.1437 0.9861; neighbours 1 Ru at 1.79 Å, 1 I at 2.03 Å
N ×2 at 0.2048 0.5000 0.5827; neighbours 1 N at 1.10 Å, 1 Ru at 2.08 Å
N ×2 at 0.0768 0.5000 0.3601; neighbours 1 N at 1.10 Å
Volume 199.5 Å³ per formula unit, formation energy 146 kcal/mol

---

N2SI2
Space group P-1 (No. 2), 20 atoms in the conventional cell
Cell: a = 6.521 Å, b = 7.919 Å, c = 11.546 Å, α = 74.48 °, β = 89.51 °, γ = 67.76 °
S ×2 at 0.7491 0.4907 0.3827; neighbours 2 N at 1.54–1.55 Å
S ×2 at 0.7502 0.2587 0.1145; neighbours 2 N at 1.54 Å
I ×2 at 0.1098 0.2649 0.9474; neighbours 1 N at 2.10 Å
I ×2 at 0.3793 0.8247 0.2104; neighbours 1 N at 2.10 Å
I ×2 at 0.8455 0.9497 0.3693; neighbours 1 N at 2.07 Å
I ×2 at 0.2525 0.3095 0.3213; neighbours 1 N at 2.07 Å
N ×2 at 0.9998 0.8575 0.8924; neighbours 1 S at 1.55 Å, 1 I at 2.10 Å
N ×2 at 0.2963 0.3857 0.7512; neighbours 1 S at 1.55 Å, 1 I at 2.10 Å
N ×2 at 0.3459 0.8145 0.7692; neighbours 1 S at 1.54 Å, 1 I at 2.07 Å
N ×2 at 0.9890 0.3459 0.4259; neighbours 1 S at 1.54 Å, 1 I at 2.07 Å
Volume 132.2 Å³ per formula unit, formation energy 87 kcal/mol